Relaxed crystal structure (computed, machine-learned potential, ±0.03 eV/atom)

KPtNBr3
Space group Cmcm (No. 63), 24 atoms in the conventional cell
Cell: a = 4.238 Å, b = 16.629 Å, c = 9.789 Å
K ×4 at 0.5000 0.0000 0.0000; neighbours 8 Br at 3.25–3.37 Å
Pt ×4 at 0.0000 0.1731 0.2500; neighbours 1 N at 1.72 Å, 3 Br at 2.44–2.62 Å
Br ×4 at 0.0000 0.0154 0.2500; neighbours 1 Pt at 2.62 Å, 4 K at 3.25 Å
Br ×8 at 0.0000 0.1579 0.4980; neighbours 1 Pt at 2.44 Å, 2 K at 3.37 Å
N ×4 at 0.0000 0.2769 0.2500; neighbours 1 Pt at 1.72 Å
Volume 172.5 Å³ per formula unit, formation energy -0.103 eV/atom

* * *

Relaxed crystal structures (±1.2 kcal/mol per atom)

MoAl4
Space group Cm (No. 8), 30 atoms in the conventional cell
Cell: a = 5.239 Å, b = 17.750 Å, c = 5.207 Å, β = 99.90 °
Al ×2 at 0.6628 0.5000 0.5201; neighbours 7 Al at 2.68–3.02 Å, 4 Mo at 2.68–2.84 Å
Al ×2 at 0.0184 0.5000 0.1605; neighbours 5 Al at 2.65–3.01 Å, 4 Mo at 2.67–2.81 Å
Al ×4 at 0.1775 0.4232 0.6972; neighbours 2 Mo at 2.53 Å, 8 Al at 2.73–3.02 Å
Al ×4 at 0.3348 0.3821 0.2268; neighbours 3 Mo at 2.63–2.73 Å, 7 Al at 2.65–2.98 Å
Al ×4 at 0.7011 0.3772 0.8225; neighbours 3 Mo at 2.65–2.75 Å, 5 Al at 2.68–2.84 Å
Al ×4 at 0.2039 0.2647 0.5930; neighbours 8 Al at 2.66–2.98 Å, 2 Mo at 2.71–2.78 Å
Al ×4 at 0.0415 0.2504 0.0834; neighbours 8 Al at 2.62–2.86 Å, 2 Mo at 2.70–2.78 Å
Mo ×2 at 0.0059 0.0000 0.0030; neighbours 10 Al at 2.53–2.81 Å, 2 Mo at 3.35 Å
Mo ×4 at 0.8497 0.3628 0.3436; neighbours 11 Al at 2.53–2.84 Å, 1 Mo at 3.35 Å
Volume 79.5 Å³ per formula unit, formation energy -30 kcal/mol

---

K2NI3O12
Space group P2_12_12_1 (No. 19), 72 atoms in the conventional cell
Cell: a = 6.940 Å, b = 10.581 Å, c = 14.917 Å
K ×4 at 0.8221 0.0342 0.9149; neighbours 9 O at 2.75–3.49 Å
K ×4 at 0.8646 0.1268 0.1700; neighbours 9 O at 2.72–3.12 Å
I ×4 at 0.9981 0.2691 0.4209; neighbours 3 O at 1.79–1.88 Å
I ×4 at 0.8500 0.3740 0.9646; neighbours 3 O at 1.80–1.87 Å
I ×4 at 0.4809 0.3237 0.3145; neighbours 3 O at 1.81–1.85 Å
N ×4 at 0.8149 0.4674 0.1749; neighbours 3 O at 1.21–1.28 Å
O ×4 at 0.4747 0.0656 0.5566; neighbours 1 I at 1.79 Å, 2 K at 2.75–2.87 Å
O ×4 at 0.7496 0.2209 0.4011; neighbours 1 I at 1.82 Å, 1 K at 2.75 Å
O ×4 at 0.0365 0.2751 0.2965; neighbours 1 I at 1.88 Å, 1 K at 2.73 Å
O ×4 at 0.9778 0.2459 0.0166; neighbours 1 I at 1.80 Å, 3 K at 2.73–3.49 Å
O ×4 at 0.7830 0.2939 0.8573; neighbours 1 I at 1.87 Å, 2 K at 2.89–3.05 Å
O ×4 at 0.4541 0.5274 0.4284; neighbours 1 I at 1.80 Å, 2 K at 2.85–3.02 Å
O ×4 at 0.7686 0.0984 0.7340; neighbours 1 I at 1.84 Å, 2 K at 2.73–2.81 Å
O ×4 at 0.9971 0.3217 0.7540; neighbours 1 I at 1.85 Å, 1 K at 2.84 Å
O ×4 at 0.8600 0.2427 0.5889; neighbours 1 I at 1.81 Å
O ×4 at 0.6783 0.3942 0.1533; neighbours 1 N at 1.27 Å, 2 K at 2.78–3.12 Å
O ×4 at 0.9306 0.5023 0.1132; neighbours 1 N at 1.28 Å, 1 K at 2.78 Å
O ×4 at 0.8369 0.5021 0.2518; neighbours 1 N at 1.21 Å, 1 K at 2.72 Å
Volume 273.8 Å³ per formula unit, formation energy -217 kcal/mol